# Crystal structure (computed, machine-learned potential, ±1.2 kcal/mol per atom)

### Ca2MnH4P2O10
Space group P-1 (No. 2), 19 atoms in the conventional cell
Cell: a = 5.476 Å, b = 5.774 Å, c = 6.534 Å, α = 90.28 °, β = 102.27 °, γ = 108.74 °
Ca ×2 at 0.3350 0.6013 0.2329; neighbours 8 O at 2.32–2.69 Å
Mn ×1 at 0.0000 0.0000 0.0000; neighbours 6 O at 2.14–2.26 Å
P ×2 at 0.3512 0.7542 0.7670; neighbours 4 O at 1.51–1.55 Å
H ×2 at 0.8108 0.0697 0.5659; neighbours 1 O at 0.99 Å
H ×2 at 0.0807 0.2806 0.6569; neighbours 1 O at 0.98 Å
O ×2 at 0.9325 0.1565 0.6989; neighbours 2 H at 0.98 Å, 1 Mn at 2.18 Å, 1 Ca at 2.43 Å
O ×2 at 0.3978 0.2467 0.0689; neighbours 1 P at 1.55 Å, 1 Mn at 2.14 Å, 2 Ca at 2.46–2.69 Å
O ×2 at 0.8802 0.3061 0.1182; neighbours 1 P at 1.55 Å, 1 Mn at 2.26 Å, 2 Ca at 2.48 Å
O ×2 at 0.6145 0.0022 0.3278; neighbours 1 P at 1.51 Å, 1 Ca at 2.32 Å
O ×2 at 0.6968 0.4555 0.4002; neighbours 1 P at 1.55 Å, 2 Ca at 2.45 Å
Volume 190.6 Å³ per formula unit, formation energy -1065 kcal/mol

* * *

# Crystal structures (±0.05 eV per atom)

CaMn2H4P2O10
Space group P1 (No. 1), 19 atoms in the conventional cell
Cell: a = 5.344 Å, b = 5.582 Å, c = 7.654 Å, α = 84.75 °, β = 72.60 °, γ = 74.44 °
Ca ×1; neighbours 7 O at 2.32–2.50 Å
Mn ×1; neighbours 5 O at 2.01–2.30 Å
Mn ×1; neighbours 6 O at 2.06–2.31 Å
P ×1; neighbours 4 O at 1.53–1.56 Å
P ×1; neighbours 4 O at 1.51–1.56 Å
H ×1; neighbours 1 O at 0.97 Å
H ×1; neighbours 1 O at 1.00 Å
H ×1; neighbours 1 O at 1.00 Å
H ×1; neighbours 1 O at 0.99 Å
O ×1; neighbours 1 P at 1.53 Å, 1 Mn at 2.13 Å, 1 Ca at 2.47 Å
O ×1; neighbours 1 P at 1.56 Å, 1 Mn at 2.30 Å, 1 Ca at 2.32 Å
O ×1; neighbours 1 P at 1.54 Å, 1 Mn at 2.06 Å, 1 Ca at 2.42 Å
O ×1; neighbours 1 P at 1.51 Å, 1 Mn at 2.01 Å
O ×1; neighbours 1 P at 1.54 Å, 1 Mn at 2.20 Å, 1 Ca at 2.45 Å
O ×1; neighbours 1 P at 1.53 Å, 1 Mn at 2.15 Å, 1 Ca at 2.50 Å
O ×1; neighbours 1 P at 1.55 Å, 1 Mn at 2.08 Å
O ×1; neighbours 1 P at 1.56 Å, 1 Mn at 2.22 Å, 1 Ca at 2.47 Å
O ×1; neighbours 2 H at 0.99 Å, 2 Mn at 2.12–2.29 Å
O ×1; neighbours 2 H at 0.97–1.00 Å, 1 Mn at 2.31 Å, 1 Ca at 2.35 Å
Volume 209.9 Å³ per formula unit, formation energy -41.64 eV per formula unit

Ca2Mn3H6P3O17
Space group P2_1/c (No. 14), 124 atoms in the conventional cell
Cell: a = 9.508 Å, b = 12.941 Å, c = 11.447 Å, β = 108.65 °
Ca ×4; neighbours 7 O at 2.24–2.62 Å
Ca ×4; neighbours 7 O at 2.28–2.57 Å
Mn ×2; neighbours 6 O at 1.92–2.14 Å
Mn ×2; neighbours 6 O at 1.88–2.17 Å
Mn ×4; neighbours 6 O at 1.90–2.13 Å
Mn ×4; neighbours 6 O at 1.90–2.25 Å
P ×4; neighbours 4 O at 1.51–1.56 Å
P ×4; neighbours 4 O at 1.50–1.60 Å
P ×4; neighbours 4 O at 1.49–1.57 Å
H ×4; neighbours 1 O at 0.97 Å
H ×4; neighbours 1 O at 0.99 Å
H ×4; neighbours 1 H at 0.74 Å
H ×4; neighbours 1 O at 0.97 Å
H ×4; neighbours 1 H at 0.74 Å
H ×4; neighbours 1 O at 0.96 Å
O ×4; neighbours 1 P at 1.51 Å, 2 Ca at 2.31–2.62 Å
O ×4; neighbours 1 P at 1.56 Å, 1 Mn at 1.90 Å, 1 Ca at 2.45 Å
O ×4; neighbours 1 P at 1.53 Å, 1 Mn at 2.17 Å, 1 Ca at 2.41 Å
O ×4; neighbours 1 P at 1.56 Å, 1 Mn at 1.91 Å
O ×4; neighbours 1 H at 0.97 Å, 1 P at 1.60 Å, 1 Ca at 2.62 Å
O ×4; neighbours 1 P at 1.50 Å, 2 Mn at 2.13–2.18 Å
O ×4; neighbours 1 P at 1.52 Å, 2 Mn at 2.02–2.25 Å
O ×4; neighbours 1 P at 1.50 Å, 2 Mn at 2.12–2.14 Å
O ×4; neighbours 1 P at 1.49 Å, 1 Ca at 2.28 Å
O ×4; neighbours 1 P at 1.57 Å, 1 Mn at 1.93 Å, 1 Ca at 2.52 Å
O ×4; neighbours 1 P at 1.55 Å, 1 Mn at 1.90 Å
O ×4; neighbours 1 P at 1.56 Å, 1 Mn at 2.01 Å, 1 Ca at 2.53 Å
O ×4; neighbours 3 Mn at 1.88–1.99 Å
O ×4; neighbours 3 Mn at 1.91–2.00 Å
O ×4; neighbours 1 H at 0.99 Å, 1 O at 1.50 Å, 2 Ca at 2.40–2.44 Å
O ×4; neighbours 1 O at 1.50 Å, 2 Ca at 2.24–2.28 Å
O ×4; neighbours 2 H at 0.96 Å, 2 Ca at 2.52–2.57 Å
Volume 333.6 Å³ per formula unit, formation energy -63.81 eV per formula unit

Ca3MnH3S2O14
Space group P1 (No. 1), 46 atoms in the conventional cell
Cell: a = 8.551 Å, b = 8.708 Å, c = 8.990 Å, α = 114.66 °, β = 94.94 °, γ = 90.50 °
Ca ×1; neighbours 8 O at 2.23–3.01 Å
Ca ×1; neighbours 6 O at 2.30–2.44 Å
Ca ×1; neighbours 8 O at 2.28–2.98 Å
Ca ×1; neighbours 7 O at 2.22–3.14 Å
Ca ×1; neighbours 7 O at 2.22–2.62 Å
Ca ×1; neighbours 7 O at 2.31–2.71 Å
Mn ×1; neighbours 5 O at 1.58–1.90 Å
Mn ×1; neighbours 5 O at 1.64–1.96 Å
H ×1; neighbours 1 O at 0.96 Å
H ×1; neighbours 1 O at 0.98 Å
H ×1; neighbours 1 O at 0.97 Å
H ×1; neighbours 1 O at 1.00 Å
H ×1; neighbours 1 O at 0.96 Å
H ×1; neighbours 1 O at 0.98 Å
S ×1; neighbours 4 O at 1.43–1.59 Å
S ×1; neighbours 4 O at 1.44–1.57 Å
S ×1; neighbours 4 O at 1.45–1.50 Å
S ×1; neighbours 4 O at 1.44–1.56 Å
O ×1; neighbours 1 H at 1.00 Å, 1 S at 1.57 Å
O ×1; neighbours 1 H at 0.98 Å, 1 S at 1.59 Å, 1 Ca at 2.68 Å
O ×1; neighbours 1 H at 0.98 Å, 1 S at 1.56 Å
O ×1; neighbours 1 S at 1.50 Å, 2 Ca at 2.36–2.62 Å
O ×1; neighbours 1 H at 0.96 Å, 3 Ca at 2.36–2.41 Å
O ×1; neighbours 1 Mn at 1.69 Å, 2 Ca at 2.41 Å
O ×1; neighbours 1 Mn at 1.64 Å, 2 Ca at 2.38–2.44 Å
O ×1; neighbours 1 O at 1.45 Å, 1 Mn at 1.82 Å, 2 Ca at 2.71–3.01 Å
O ×1; neighbours 1 O at 1.45 Å, 1 Mn at 1.90 Å, 1 Ca at 2.40 Å
O ×1; neighbours 1 Mn at 1.70 Å, 2 Ca at 2.32–2.39 Å
O ×1; neighbours 1 Mn at 1.58 Å
O ×1; neighbours 1 H at 0.97 Å, 1 Mn at 1.96 Å, 2 Ca at 2.32–2.52 Å
O ×1; neighbours 1 Mn at 1.76 Å, 3 Ca at 2.30–3.14 Å
O ×1; neighbours 1 H at 0.96 Å, 2 Ca at 2.22 Å
O ×1; neighbours 1 Mn at 1.68 Å, 2 Ca at 2.31–2.43 Å
O ×1; neighbours 1 Mn at 1.75 Å, 2 Ca at 2.28–2.31 Å
O ×1; neighbours 1 S at 1.46 Å, 2 Ca at 2.35–2.46 Å
O ×1; neighbours 1 S at 1.45 Å, 1 Ca at 2.30 Å
O ×1; neighbours 1 S at 1.46 Å, 1 Ca at 2.23 Å
O ×1; neighbours 1 S at 1.44 Å, 1 Ca at 2.45 Å
O ×1; neighbours 1 S at 1.44 Å, 1 Ca at 2.43 Å
O ×1; neighbours 1 S at 1.48 Å, 2 Ca at 2.32–2.71 Å
O ×1; neighbours 1 S at 1.46 Å, 2 Ca at 2.56–2.98 Å
O ×1; neighbours 1 S at 1.43 Å, 1 Ca at 2.54 Å
O ×1; neighbours 1 S at 1.45 Å, 1 Ca at 2.44 Å
O ×1; neighbours 1 S at 1.46 Å, 2 Ca at 2.40–2.50 Å
O ×1; neighbours 1 S at 1.46 Å, 2 Ca at 2.56–2.58 Å
O ×1; neighbours 1 S at 1.44 Å, 1 Ca at 2.40 Å
Volume 302.6 Å³ per formula unit, formation energy -43.15 eV per formula unit